Mixtures of solids and their lowest-energy products at 0 K (calculated)

CaI2 + La: no products of lower energy found

CoCl2 + VCl5: no products of lower energy found

GeBr4 + BeBr2: no products of lower energy found


3 EuF3 + Lu -> 3 EuF2 + LuF3   -4.91 ± 0.3 eV
8 P2S3 + 12 Ir -> P2S5 + P2S7 + 12 IrPS   -24.32 ± 1.4 eV
2 YbBr3 + 3 Eu -> 2 Yb + 3 EuBr2   -6.18 ± 0.2 eV
2 SnCl2 + KCl -> KSn2Cl5   -0.18 ± 0.06 eV
PrBr3 + GdBr3: no products of lower energy found
ReF7 + RbF: no products of lower energy found